# Crystal structure (calculated, from a machine-learned potential, ±0.03 eV per atom)

MgIn2S4
Space group Pnma (No. 62), 28 atoms in the conventional cell
Cell: a = 8.168 Å, b = 7.154 Å, c = 10.786 Å
Mg ×4 at 0.1922 0.7500 0.9137; neighbours 4 S at 2.43–2.51 Å
In ×4 at 0.0221 0.2500 0.7928; neighbours 5 S at 2.45–2.66 Å
In ×4 at 0.0938 0.7500 0.5167; neighbours 6 S at 2.50–3.16 Å
S ×8 at 0.0873 0.0235 0.3527; neighbours 1 Mg at 2.51 Å, 3 In at 2.61–2.66 Å
S ×4 at 0.9001 0.7500 0.9843; neighbours 2 In at 2.49 Å, 1 Mg at 2.50 Å
S ×4 at 0.2388 0.2500 0.6333; neighbours 1 Mg at 2.43 Å, 3 In at 2.45–3.16 Å
Volume 157.6 Å³ per formula unit, formation energy -5.04 eV per formula unit